Relaxed crystal structures (calculated, from a machine-learned potential, ±0.05 eV/atom)

MnH6P3O12
Space group Pc (No. 7), 44 atoms in the conventional cell
Cell: a = 7.792 Å, b = 4.925 Å, c = 12.268 Å, β = 96.61 °
Mn ×2 at 0.5028 0.9999 0.5028; neighbours 6 O at 1.90–2.14 Å
P ×2 at 0.7196 0.4917 0.6037; neighbours 4 O at 1.50–1.59 Å
P ×2 at 0.2820 0.4926 0.9050; neighbours 4 O at 1.50–1.60 Å
P ×2 at 0.4984 0.7566 0.7527; neighbours 4 O at 1.49–1.59 Å
H ×2 at 0.9866 0.3676 0.6305; neighbours 1 O at 1.03 Å
H ×2 at 0.0145 0.3699 0.8667; neighbours 1 O at 1.02 Å
H ×2 at 0.8041 0.9334 0.3508; neighbours 1 O at 0.97 Å
H ×2 at 0.1933 0.9381 0.1300; neighbours 1 O at 0.97 Å
H ×2 at 0.9859 0.0545 0.3790; neighbours 1 O at 0.97 Å
H ×2 at 0.0109 0.0570 0.1348; neighbours 1 O at 0.97 Å
O ×2 at 0.6469 0.6852 0.5156; neighbours 1 P at 1.50 Å, 1 Mn at 1.91 Å
O ×2 at 0.3598 0.6833 0.9924; neighbours 1 P at 1.50 Å, 1 Mn at 1.91 Å
O ×2 at 0.4135 0.9099 0.6571; neighbours 1 P at 1.49 Å, 1 Mn at 2.14 Å
O ×2 at 0.5867 0.9083 0.8479; neighbours 1 P at 1.49 Å, 1 Mn at 2.13 Å
O ×2 at 0.6921 0.1958 0.5768; neighbours 1 P at 1.50 Å, 1 Mn at 1.90 Å
O ×2 at 0.3128 0.1958 0.9283; neighbours 1 P at 1.50 Å, 1 Mn at 1.91 Å
O ×2 at 0.9143 0.5406 0.6348; neighbours 1 H at 1.03 Å, 1 P at 1.54 Å
O ×2 at 0.0864 0.5425 0.8809; neighbours 1 H at 1.02 Å, 1 P at 1.54 Å
O ×2 at 0.6348 0.5491 0.7134; neighbours 2 P at 1.59 Å
O ×2 at 0.3580 0.5576 0.7925; neighbours 2 P at 1.59 Å
O ×2 at 0.9251 0.9020 0.3431; neighbours 2 H at 0.97 Å
O ×2 at 0.0713 0.9003 0.1112; neighbours 2 H at 0.97 Å
Volume 233.8 Å³ per formula unit, formation energy -1.879 eV/atom

Pb2Mn3H2P4O16
Space group P2_1/c (No. 14), 54 atoms in the conventional cell
Cell: a = 7.884 Å, b = 8.833 Å, c = 9.580 Å, β = 100.87 °
Mn ×2 at 0.0000 0.0000 0.0000; neighbours 6 O at 2.14–2.19 Å
Mn ×4 at 0.1068 0.3619 0.0927; neighbours 6 O at 2.10–2.62 Å
P ×4 at 0.1418 0.7947 0.7314; neighbours 4 O at 1.53 Å
P ×4 at 0.6576 0.7937 0.0653; neighbours 4 O at 1.51–1.58 Å
H ×4 at 0.3977 0.8303 0.9313; neighbours 1 O at 1.03 Å
Pb ×4 at 0.4085 0.9740 0.2553; neighbours 7 O at 2.46–2.80 Å
O ×4 at 0.0511 0.8189 0.8580; neighbours 1 P at 1.53 Å, 2 Mn at 2.13–2.19 Å
O ×4 at 0.0718 0.9023 0.6085; neighbours 1 P at 1.53 Å, 2 Mn at 2.11–2.19 Å
O ×4 at 0.1142 0.6281 0.6835; neighbours 1 P at 1.54 Å, 1 Mn at 2.14 Å, 1 Pb at 2.46 Å
O ×4 at 0.3390 0.8141 0.7797; neighbours 1 P at 1.55 Å, 2 Pb at 2.62–2.80 Å
O ×4 at 0.7073 0.8263 0.2227; neighbours 1 P at 1.51 Å, 1 Mn at 2.10 Å, 1 Pb at 2.76 Å
O ×4 at 0.7514 0.8904 0.9710; neighbours 1 P at 1.53 Å, 2 Mn at 2.16–2.62 Å, 1 Pb at 2.59 Å
O ×4 at 0.6780 0.6278 0.0261; neighbours 1 P at 1.53 Å, 1 Mn at 2.22 Å, 1 Pb at 2.69 Å
O ×4 at 0.4596 0.8370 0.0355; neighbours 1 H at 1.03 Å, 1 P at 1.58 Å, 1 Pb at 2.53 Å
Volume 327.6 Å³ per formula unit, formation energy -2.216 eV/atom

RbMnHP3O10
Space group P1 (No. 1), 32 atoms in the conventional cell
Cell: a = 7.423 Å, b = 7.426 Å, c = 8.804 Å, α = 76.11 °, β = 76.33 °, γ = 70.16 °
Rb ×1 at 0.0949 0.3770 0.2428; neighbours 11 O at 2.91–3.73 Å
Rb ×1 at 0.6354 0.8945 0.7642; neighbours 11 O at 2.90–3.66 Å
Mn ×1 at 0.1993 0.8006 0.4951; neighbours 6 O at 1.89–2.17 Å
Mn ×1 at 0.7101 0.2885 0.0041; neighbours 6 O at 1.89–2.20 Å
P ×1 at 0.5304 0.9362 0.2074; neighbours 4 O at 1.49–1.59 Å
P ×1 at 0.0684 0.4649 0.7922; neighbours 4 O at 1.48–1.60 Å
P ×1 at 0.9151 0.9284 0.2358; neighbours 4 O at 1.50–1.61 Å
P ×1 at 0.0651 0.0854 0.7610; neighbours 4 O at 1.49–1.59 Å
P ×1 at 0.5193 0.5431 0.2704; neighbours 4 O at 1.50–1.62 Å
P ×1 at 0.4567 0.4879 0.7316; neighbours 4 O at 1.50–1.60 Å
H ×1 at 0.6118 0.3677 0.5206; neighbours 1 O at 1.05 Å
H ×1 at 0.1427 0.8824 0.9777; neighbours 1 O at 1.04 Å
O ×1 at 0.0412 0.7922 0.1258; neighbours 1 P at 1.50 Å, 1 Rb at 2.93 Å
O ×1 at 0.2077 0.9511 0.8728; neighbours 1 H at 1.04 Å, 1 P at 1.55 Å, 1 Rb at 3.00 Å
O ×1 at 0.9805 0.9063 0.3911; neighbours 1 P at 1.51 Å, 1 Mn at 1.89 Å, 2 Rb at 3.66–3.73 Å
O ×1 at 0.0913 0.0157 0.6096; neighbours 1 P at 1.49 Å, 1 Mn at 1.93 Å, 2 Rb at 3.66 Å
O ×1 at 0.8689 0.1420 0.1567; neighbours 1 P at 1.53 Å, 1 Mn at 1.89 Å, 1 Rb at 3.11 Å
O ×1 at 0.8581 0.1298 0.8460; neighbours 1 P at 1.50 Å, 1 Mn at 1.93 Å, 1 Rb at 3.07 Å
O ×1 at 0.7089 0.8848 0.2961; neighbours 2 P at 1.59–1.61 Å
O ×1 at 0.1241 0.2814 0.7068; neighbours 2 P at 1.59 Å
O ×1 at 0.5479 0.0795 0.0583; neighbours 1 P at 1.49 Å, 1 Mn at 2.17 Å, 2 Rb at 3.05–3.60 Å
O ×1 at 0.9261 0.4478 0.9404; neighbours 1 P at 1.48 Å, 1 Mn at 2.20 Å, 2 Rb at 3.06–3.51 Å
O ×1 at 0.3507 0.9834 0.3274; neighbours 1 P at 1.49 Å, 1 Mn at 2.14 Å, 1 Rb at 2.93 Å
O ×1 at 0.0221 0.6420 0.6697; neighbours 1 P at 1.48 Å, 1 Mn at 2.17 Å, 1 Rb at 2.90 Å
O ×1 at 0.5544 0.7374 0.1546; neighbours 2 P at 1.59–1.62 Å, 1 Rb at 3.33 Å
O ×1 at 0.2695 0.4401 0.8435; neighbours 2 P at 1.60 Å, 1 Rb at 3.42 Å
O ×1 at 0.3165 0.6005 0.3702; neighbours 1 P at 1.53 Å, 1 Mn at 1.91 Å, 1 Rb at 3.22 Å
O ×1 at 0.3996 0.6850 0.6276; neighbours 1 P at 1.51 Å, 1 Mn at 1.94 Å, 1 Rb at 3.27 Å
O ×1 at 0.5148 0.4209 0.1568; neighbours 1 P at 1.51 Å, 1 Mn at 1.90 Å, 1 Rb at 3.14 Å
O ×1 at 0.5836 0.4853 0.8422; neighbours 1 P at 1.50 Å, 1 Mn at 1.94 Å, 1 Rb at 3.09 Å
O ×1 at 0.6803 0.4564 0.3656; neighbours 1 P at 1.50 Å, 1 Rb at 2.91 Å
O ×1 at 0.5454 0.3210 0.6356; neighbours 1 H at 1.05 Å, 1 P at 1.54 Å, 1 Rb at 2.99 Å
Volume 218.4 Å³ per formula unit, formation energy -2.345 eV/atom